# Sr4SnN4 polymorphs (computed, machine-learned potential, ±6 kJ/mol)

A) P2_1/c, 201.2 Å³ per formula unit, relative energy 138.4 kJ/mol; a = 3.867 Å, b = 16.482 Å, c = 12.645 Å, β = 93.2 °
   Sr: 3 to 6 N at 2.40–3.42 Å
   N: 1 N at 1.25–1.31 Å, 4 to 5 Sr at 2.40–3.42 Å

B) P-1, 171.8 Å³ per formula unit, relative energy 0.0 kJ/mol; a = 6.381 Å, b = 6.474 Å, c = 9.474 Å, α = 71.5 °, β = 79.3 °, γ = 68.1 °
   Sr: 4 to 6 N at 2.50–3.35 Å
   Sn: 4 N at 2.10–2.13 Å
   N: 1 Sn at 2.10–2.13 Å, 5 Sr at 2.50–3.35 Å


# Sr4Ta2O9 polymorphs (±10 kJ/mol)

A) P-3c1, 226.1 Å³ per formula unit, relative energy 62.0 kJ/mol
   Sr: 6 O at 2.38–2.65 Å
   Ta: 6 O at 1.92–2.12 Å
   O: 1 to 2 Ta at 1.92–2.12 Å, 2 to 3 Sr at 2.38–2.65 Å

B) Pbcn, 226.9 Å³ per formula unit, relative energy 124.5 kJ/mol
   Sr: 6 O at 2.34–2.71 Å
   Ta: 6 O at 1.88–2.16 Å
   O: 1 to 2 Ta at 1.88–2.16 Å, 2 to 4 Sr at 2.34–2.71 Å

C) P2_1/c, 212.5 Å³ per formula unit, relative energy 0.0 kJ/mol
   Sr: 6 to 9 O at 2.38–3.38 Å
   Ta: 6 O at 1.90–2.17 Å
   O: 1 to 2 Ta at 1.90–2.17 Å, 3 to 4 Sr at 2.38–3.38 Å

D) P-1, 232.4 Å³ per formula unit, relative energy 13.6 kJ/mol
   Sr: 6 to 12 O at 2.45–3.35 Å
   Ta: 6 O at 1.88–2.15 Å
   O: 1 to 2 Ta at 1.88–2.15 Å, 3 to 4 Sr at 2.45–3.35 Å


# Sr4ZrTi3O12 polymorphs (±13 kJ/mol)

1) P4/mmm, 247.5 Å³ per formula unit, relative energy 24.2 kJ/mol; a = 3.965 Å, c = 15.746 Å
   Sr: 12 O at 2.74–2.91 Å
   Zr: 6 O at 1.98–2.11 Å
   Ti: 6 O at 1.91–1.98 Å
   O: 0 to 2 Zr at 1.98–2.11 Å, 4 Sr at 2.74–2.91 Å, 0 to 2 Ti at 1.91–1.98 Å

2) Pmm2, 248.8 Å³ per formula unit, relative energy 0.0 kJ/mol; a = 5.562 Å, b = 11.134 Å, c = 4.018 Å
   Sr: 12 O at 2.67–2.95 Å
   Zr: 6 O at 1.99–2.06 Å
   Ti: 6 O at 1.82–2.19 Å
   O: 0 to 2 Ti at 1.82–2.19 Å, 4 Sr at 2.67–2.95 Å, 0 to 2 Zr at 1.99–2.06 Å


# Sr5Cr3F19 polymorphs (±4 kcal/mol)

a) P1, 365.4 Å³ per formula unit, relative energy 0.0 kcal/mol; a = 7.216 Å, b = 10.667 Å, c = 10.688 Å, α = 83.4 °, β = 70.6 °, γ = 70.3 °
   Sr: 9 to 11 F at 2.30–3.23 Å
   Cr: 6 F at 1.84–1.95 Å
   F: 0 to 2 Cr at 1.84–1.95 Å, 1 to 4 Sr at 2.30–3.23 Å

b) P1, 377.0 Å³ per formula unit, relative energy 24.5 kcal/mol; a = 8.114 Å, b = 9.905 Å, c = 10.250 Å, α = 85.8 °, β = 73.7 °, γ = 72.5 °
   Sr: 7 to 10 F at 2.33–3.27 Å
   Cr: 6 F at 1.86–2.10 Å
   F: 0 to 2 Cr at 1.86–2.10 Å, 2 to 4 Sr at 2.33–3.27 Å


# Sr5Fe3F19 polymorphs (±7 meV/atom)

1) Cc, 367.5 Å³ per formula unit, relative energy 0 meV/atom; a = 15.995 Å, b = 14.146 Å, c = 7.278 Å, β = 116.8 °
   Sr: 9 to 10 F at 2.34–3.27 Å
   Fe: 6 F at 1.87–2.04 Å
   F: 0 to 2 Fe at 1.87–2.04 Å, 1 to 4 Sr at 2.34–3.27 Å

2) P1, 387.2 Å³ per formula unit, relative energy 38 meV/atom; a = 8.412 Å, b = 9.963 Å, c = 10.107 Å, α = 83.4 °, β = 70.7 °, γ = 75.8 °
   Sr: 8 to 10 F at 2.33–3.27 Å
   Fe: 6 F at 1.84–2.03 Å
   F: 0 to 2 Fe at 1.84–2.03 Å, 1 to 3 Sr at 2.33–3.27 Å


# Sr5Sb3 polymorphs (±1.2 kcal/mol)

a) Pnma, 288.7 Å³ per formula unit, energy above the lowest 3.2 kcal/mol
   Sr: 5 Sb at 3.18–4.01 Å, 9 Sr at 3.80–4.46 Å
   Sr: 6 Sb at 3.30–4.05 Å, 8 Sr at 3.84–4.66 Å
   Sr: 5 Sb at 3.22–3.60 Å, 10 Sr at 3.80–4.66 Å
   Sr: 5 Sb at 3.38–3.44 Å, 8 Sr at 3.82–4.31 Å
   Sb: 9 Sr at 3.43–4.01 Å
   Sb: 8 Sr at 3.18–4.05 Å
b) P6_3/mcm, 286.3 Å³ per formula unit, energy above the lowest 0.0 kcal/mol
   Sr: 6 Sb at 3.46 Å, 8 Sr at 3.67–4.04 Å
   Sr: 5 Sb at 3.25–3.89 Å, 10 Sr at 4.04–4.39 Å
   Sb: 9 Sr at 3.25–3.89 Å